Relaxed crystal structure (calculated, ±0.05 eV per atom)

### Cr3HO8
Space group P-1 (No. 2), 24 atoms in the conventional cell
Cell: a = 3.573 Å, b = 6.384 Å, c = 11.793 Å, α = 75.70 °, β = 89.96 °, γ = 89.96 °
Cr ×2; neighbours 6 O at 1.55–2.55 Å
Cr ×2; neighbours 6 O at 1.72–2.19 Å
Cr ×2; neighbours 6 O at 1.57–2.30 Å
H ×2; neighbours 1 O at 0.97 Å
O ×2; neighbours 4 Cr at 1.88–2.55 Å
O ×2; neighbours 1 Cr at 1.57 Å
O ×2; neighbours 1 Cr at 1.55 Å
O ×2; neighbours 2 Cr at 1.63–2.19 Å
O ×2; neighbours 1 H at 0.97 Å, 2 Cr at 1.87–2.30 Å
O ×2; neighbours 3 Cr at 1.87–1.91 Å
O ×2; neighbours 2 Cr at 1.72–1.86 Å
O ×2; neighbours 3 Cr at 1.87–2.01 Å
Volume 130.3 Å³ per formula unit, formation energy -19.07 eV per formula unit

Relaxed crystal structures (±1.2 kcal/mol per atom)

### CrHO2
Space group Pnma (No. 62), 16 atoms in the conventional cell
Cell: a = 9.789 Å, b = 2.966 Å, c = 4.444 Å
Cr ×4 at 0.1399 0.7500 0.5449; neighbours 6 O at 1.94–2.04 Å
H ×4 at 0.9077 0.7500 0.9143; neighbours 1 O at 1.00 Å
O ×4 at 0.8044 0.7500 0.1988; neighbours 3 Cr at 1.94 Å
O ×4 at 0.9443 0.7500 0.7041; neighbours 1 H at 1.00 Å, 3 Cr at 2.03 Å
Volume 32.3 Å³ per formula unit, formation energy -177 kcal/mol

### CrH2P3O10
Space group P2_1/c (No. 14), 64 atoms in the conventional cell
Cell: a = 7.307 Å, b = 8.673 Å, c = 12.322 Å, β = 113.20 °
Cr ×4 at 0.7543 0.9293 0.7935; neighbours 6 O at 1.93–2.01 Å
P ×4 at 0.8573 0.6096 0.7071; neighbours 4 O at 1.50–1.57 Å
P ×4 at 0.7893 0.3805 0.5206; neighbours 4 O at 1.49–1.61 Å
P ×4 at 0.3519 0.1059 0.6344; neighbours 4 O at 1.49–1.61 Å
H ×4 at 0.2218 0.3631 0.9435; neighbours 1 O at 0.98 Å
H ×4 at 0.2540 0.6785 0.8905; neighbours 1 O at 0.98 Å
O ×4 at 0.7732 0.9632 0.2945; neighbours 2 P at 1.57–1.61 Å
O ×4 at 0.1995 0.4189 0.0065; neighbours 1 H at 0.98 Å, 1 P at 1.55 Å
O ×4 at 0.4710 0.5046 0.8410; neighbours 1 P at 1.49 Å, 1 Cr at 1.93 Å
O ×4 at 0.1990 0.2235 0.3137; neighbours 1 P at 1.50 Å, 1 Cr at 1.99 Å
O ×4 at 0.3013 0.5822 0.6076; neighbours 1 P at 1.49 Å, 1 Cr at 1.95 Å
O ×4 at 0.0095 0.3536 0.5755; neighbours 1 P at 1.50 Å, 1 Cr at 1.95 Å
O ×4 at 0.6010 0.7280 0.3323; neighbours 1 P at 1.50 Å, 1 Cr at 1.94 Å
O ×4 at 0.9241 0.4229 0.2489; neighbours 1 P at 1.50 Å, 1 Cr at 2.01 Å
O ×4 at 0.6726 0.2428 0.5411; neighbours 1 H at 0.98 Å, 1 P at 1.54 Å
O ×4 at 0.7408 0.9753 0.0872; neighbours 2 P at 1.57–1.61 Å
Volume 179.4 Å³ per formula unit, formation energy -820 kcal/mol

### CrH5PO5
Space group P2_12_12_1 (No. 19), 48 atoms in the conventional cell
Cell: a = 6.745 Å, b = 7.520 Å, c = 9.081 Å
Cr ×4 at 0.2251 0.0310 0.0958; neighbours 5 O at 2.02–2.36 Å
P ×4 at 0.4796 0.6803 0.1489; neighbours 1 H at 1.39 Å, 3 O at 1.52 Å
H ×4 at 0.6249 0.8034 0.1118; neighbours 1 P at 1.39 Å
H ×4 at 0.3068 0.3734 0.0357; neighbours 1 O at 0.99 Å
H ×4 at 0.1209 0.3188 0.9391; neighbours 1 O at 0.99 Å
H ×4 at 0.5208 0.0559 0.8454; neighbours 1 O at 0.97 Å
H ×4 at 0.5645 0.8581 0.8267; neighbours 1 O at 0.98 Å
O ×4 at 0.4907 0.5303 0.0356; neighbours 1 P at 1.53 Å, 1 Cr at 2.03 Å
O ×4 at 0.2786 0.7729 0.1456; neighbours 1 P at 1.52 Å, 1 Cr at 2.02 Å
O ×4 at 0.5229 0.6140 0.3046; neighbours 1 P at 1.53 Å, 1 Cr at 2.02 Å
O ×4 at 0.1913 0.2930 0.0325; neighbours 2 H at 0.99 Å, 1 Cr at 2.06 Å
O ×4 at 0.4578 0.9456 0.8158; neighbours 2 H at 0.97 Å, 1 Cr at 2.36 Å
Volume 115.1 Å³ per formula unit, formation energy -416 kcal/mol